Crystal structures (calculated, machine-learned potential, ±0.7 kcal/mol per atom)

### Na3Al2Ta2SiP5O24
Space group P1 (No. 1), 111 atoms in the conventional cell
Cell: a = 8.511 Å, b = 8.543 Å, c = 21.719 Å, α = 89.83 °, β = 89.91 °, γ = 60.14 °
Na: neighbours 6 to 8 O at 2.24–3.04 Å
Ta: neighbours 6 O at 1.84–2.04 Å
Al: neighbours 6 O at 1.80–2.00 Å
Si: neighbours 4 O at 1.57–1.67 Å
P: neighbours 4 O at 1.49–1.57 Å
O: neighbours 0 to 1 P at 1.49–1.57 Å, 0 to 1 Ta at 1.84–2.04 Å, 0 to 2 Na at 2.24–3.04 Å, 0 to 1 Si at 1.57–1.67 Å, 0 to 1 Al at 1.80–2.00 Å
Volume 456.5 Å³ per formula unit, formation energy -2432 kcal/mol

### Na5AlTa3Si5PO24
Space group P1 (No. 1), 117 atoms in the conventional cell
Cell: a = 8.786 Å, b = 8.787 Å, c = 21.891 Å, α = 89.79 °, β = 89.92 °, γ = 60.21 °
Na: neighbours 6 to 8 O at 2.24–3.04 Å
Ta: neighbours 6 O at 1.87–2.08 Å
Al: neighbours 5 to 6 O at 1.81–2.18 Å
Si: neighbours 4 O at 1.58–1.68 Å
P: neighbours 4 O at 1.50–1.57 Å
O: neighbours 0 to 1 Si at 1.58–1.68 Å, 0 to 1 Al at 1.81–2.18 Å, 0 to 3 Na at 2.24–3.04 Å, 0 to 1 P at 1.50–1.57 Å, 0 to 1 Ta at 1.87–2.08 Å
Volume 488.9 Å³ per formula unit, formation energy -2652 kcal/mol

### Na3AlTiSiP2O12
Space group Cc (No. 9), 240 atoms in the conventional cell
Cell: a = 14.960 Å, b = 8.608 Å, c = 21.295 Å, β = 90.44 °
Na ×4 at 0.0012 0.0099 0.4989; neighbours 6 O at 2.33–2.48 Å
Na ×4 at 0.3325 0.0029 0.8307; neighbours 6 O at 2.34–2.46 Å
Na ×4 at 0.1593 0.4547 0.1643; neighbours 6 O at 2.31–2.64 Å
Na ×4 at 0.0023 0.6351 0.2468; neighbours 8 O at 2.30–2.82 Å
Na ×4 at 0.3138 0.6821 0.2366; neighbours 8 O at 2.35–2.99 Å
Na ×4 at 0.3323 0.6389 0.5797; neighbours 8 O at 2.37–2.78 Å
Na ×4 at 0.1519 0.1985 0.5939; neighbours 8 O at 2.29–3.00 Å
Na ×4 at 0.3511 0.6771 0.9182; neighbours 8 O at 2.26–2.91 Å
Na ×4 at 0.1678 0.1316 0.9127; neighbours 8 O at 2.32–2.92 Å
Ti ×4 at 0.4994 0.4940 0.6468; neighbours 6 O at 1.84–2.11 Å
Ti ×4 at 0.3365 0.9935 0.9787; neighbours 6 O at 1.84–2.08 Å
Ti ×4 at 0.1683 0.5096 0.3135; neighbours 6 O at 1.80–2.07 Å
Al ×4 at 0.0025 0.0048 0.3554; neighbours 6 O at 1.83–2.06 Å
Al ×4 at 0.3298 0.0009 0.6866; neighbours 6 O at 1.82–2.05 Å
Al ×4 at 0.1700 0.5007 0.0205; neighbours 6 O at 1.84–2.00 Å
Si ×4 at 0.1467 0.8641 0.2534; neighbours 4 O at 1.59–1.67 Å
Si ×4 at 0.3324 0.2961 0.5836; neighbours 4 O at 1.60–1.64 Å
Si ×4 at 0.3176 0.3543 0.9189; neighbours 4 O at 1.59–1.66 Å
P ×4 at 0.3556 0.3488 0.2517; neighbours 4 O at 1.52–1.55 Å
P ×4 at 0.4996 0.7877 0.2520; neighbours 4 O at 1.50–1.56 Å
P ×4 at 0.1892 0.8585 0.5805; neighbours 4 O at 1.51–1.54 Å
P ×4 at 0.4799 0.8696 0.5875; neighbours 4 O at 1.51–1.55 Å
P ×4 at 0.0239 0.3568 0.9156; neighbours 4 O at 1.50–1.54 Å
P ×4 at 0.1621 0.7852 0.9212; neighbours 4 O at 1.52–1.56 Å
O ×4 at 0.4146 0.3799 0.3090; neighbours 1 P at 1.52 Å, 1 Al at 1.96 Å, 2 Na at 2.57–2.82 Å
O ×4 at 0.4881 0.6789 0.3065; neighbours 1 P at 1.50 Å, 1 Al at 1.84 Å, 1 Na at 2.99 Å
O ×4 at 0.0995 0.9224 0.3158; neighbours 1 Si at 1.59 Å, 1 Al at 1.83 Å, 1 Na at 2.34 Å
O ×4 at 0.0789 0.1109 0.6932; neighbours 1 Si at 1.64 Å, 1 Ti at 1.84 Å, 2 Na at 2.50–2.72 Å
O ×4 at 0.0072 0.8097 0.6908; neighbours 1 P at 1.56 Å, 1 Ti at 1.85 Å
O ×4 at 0.3943 0.5711 0.6926; neighbours 1 P at 1.55 Å, 1 Ti at 1.97 Å, 2 Na at 2.64–2.66 Å
O ×4 at 0.2539 0.8801 0.6354; neighbours 1 P at 1.52 Å, 1 Al at 1.88 Å, 1 Na at 2.67 Å
O ×4 at 0.3203 0.1803 0.6416; neighbours 1 Si at 1.60 Å, 1 Al at 1.82 Å, 2 Na at 2.35–2.71 Å
O ×4 at 0.4374 0.9280 0.6474; neighbours 1 P at 1.52 Å, 1 Al at 1.92 Å, 1 Na at 2.38 Å
O ×4 at 0.4158 0.0984 0.0315; neighbours 1 P at 1.55 Å, 1 Ti at 1.86 Å, 1 Na at 2.78 Å
O ×4 at 0.3413 0.8051 0.0189; neighbours 1 Si at 1.64 Å, 1 Ti at 1.84 Å, 1 Na at 2.42 Å
O ×4 at 0.2282 0.0681 0.0206; neighbours 1 P at 1.54 Å, 1 Ti at 1.96 Å, 2 Na at 2.52–3.00 Å
O ×4 at 0.0859 0.4076 0.9676; neighbours 1 P at 1.50 Å, 1 Al at 1.86 Å, 1 Na at 2.92 Å
O ×4 at 0.1573 0.7006 0.9838; neighbours 1 P at 1.52 Å, 1 Al at 1.90 Å, 1 Na at 2.50 Å
O ×4 at 0.2697 0.4342 0.9778; neighbours 1 Si at 1.60 Å, 1 Al at 1.84 Å, 2 Na at 2.44–2.74 Å
O ×4 at 0.2509 0.6182 0.3570; neighbours 1 Si at 1.66 Å, 1 Ti at 1.80 Å, 2 Na at 2.76–2.79 Å
O ×4 at 0.1696 0.3324 0.3675; neighbours 1 P at 1.53 Å, 1 Ti at 1.91 Å, 1 Na at 2.91 Å
O ×4 at 0.0601 0.5913 0.3514; neighbours 1 P at 1.54 Å, 1 Ti at 1.95 Å, 1 Na at 2.41 Å
O ×4 at 0.4116 0.5622 0.4091; neighbours 1 Si at 1.59 Å, 1 Al at 1.85 Å, 2 Na at 2.26–2.37 Å
O ×4 at 0.0829 0.1055 0.4147; neighbours 1 P at 1.52 Å, 1 Al at 1.94 Å, 2 Na at 2.33–2.40 Å
O ×4 at 0.0147 0.8208 0.4169; neighbours 1 P at 1.54 Å, 1 Al at 2.06 Å, 3 Na at 2.33–2.45 Å
O ×4 at 0.0998 0.9432 0.5890; neighbours 1 P at 1.54 Å, 1 Ti at 2.00 Å, 2 Na at 2.33–2.48 Å
O ×4 at 0.4196 0.4094 0.5856; neighbours 1 Si at 1.63 Å, 1 Ti at 1.91 Å, 2 Na at 2.37 Å
O ×4 at 0.4876 0.6904 0.5882; neighbours 1 P at 1.55 Å, 1 Ti at 2.11 Å, 3 Na at 2.37–2.47 Å
O ×4 at 0.2442 0.0658 0.7432; neighbours 1 Si at 1.60 Å, 1 Al at 1.85 Å, 2 Na at 2.34–2.41 Å
O ×4 at 0.4163 0.1095 0.7474; neighbours 1 P at 1.53 Å, 1 Al at 2.05 Å, 3 Na at 2.36–2.47 Å
O ×4 at 0.3501 0.8260 0.7433; neighbours 1 P at 1.52 Å, 1 Al at 1.95 Å, 2 Na at 2.30–2.42 Å
O ×4 at 0.4288 0.9249 0.9193; neighbours 1 P at 1.54 Å, 1 Ti at 1.97 Å, 2 Na at 2.43–2.46 Å
O ×4 at 0.2488 0.8845 0.9167; neighbours 1 P at 1.56 Å, 1 Ti at 2.08 Å, 3 Na at 2.35–2.45 Å
O ×4 at 0.3210 0.1667 0.9222; neighbours 1 Si at 1.62 Å, 1 Ti at 1.93 Å, 2 Na at 2.32–2.41 Å
O ×4 at 0.0719 0.5606 0.0791; neighbours 1 P at 1.51 Å, 1 Al at 2.00 Å, 2 Na at 2.41 Å
O ×4 at 0.2449 0.5920 0.0828; neighbours 1 Si at 1.63 Å, 1 Al at 1.90 Å, 3 Na at 2.29–2.47 Å
O ×4 at 0.1754 0.3147 0.0726; neighbours 1 P at 1.51 Å, 1 Al at 1.95 Å, 2 Na at 2.31–2.39 Å
O ×4 at 0.2623 0.4212 0.2574; neighbours 1 P at 1.53 Å, 1 Ti at 2.00 Å, 2 Na at 2.42–2.52 Å
O ×4 at 0.0824 0.3903 0.2542; neighbours 1 P at 1.52 Å, 1 Ti at 2.07 Å, 2 Na at 2.31–2.43 Å
O ×4 at 0.1567 0.6714 0.2519; neighbours 1 Si at 1.67 Å, 1 Ti at 1.92 Å, 3 Na at 2.33–2.64 Å
Volume 228.5 Å³ per formula unit, formation energy -1319 kcal/mol

### Na4YAlSiP2O12
Space group P1 (No. 1), 126 atoms in the conventional cell
Cell: a = 8.869 Å, b = 8.877 Å, c = 21.816 Å, α = 89.81 °, β = 89.62 °, γ = 60.09 °
Na: neighbours 6 to 9 O at 2.21–3.05 Å
Y: neighbours 6 to 7 O at 2.12–3.04 Å
Al: neighbours 6 O at 1.78–2.22 Å
Si: neighbours 4 O at 1.60–1.65 Å
P: neighbours 4 O at 1.51–1.55 Å
O: neighbours 0 to 1 P at 1.51–1.55 Å, 0 to 1 Al at 1.78–2.22 Å, 1 to 3 Na at 2.21–3.05 Å, 0 to 1 Si at 1.60–1.65 Å, 0 to 2 Y at 2.12–3.04 Å
Volume 248.1 Å³ per formula unit, formation energy -1414 kcal/mol